## Relaxed crystal structure (computed, machine-learned potential, ±0.7 kcal/mol per atom)

### MgNiMnV4O12
Space group C2 (No. 5), 38 atoms in the conventional cell
Cell: a = 10.533 Å, b = 8.483 Å, c = 5.658 Å, β = 110.92 °
Mg ×2 at 0.0000 0.2973 0.5000
Mn ×2 at 0.0000 0.0894 0.0000
V ×4 at 0.7775 0.4018 0.9594
V ×4 at 0.7820 0.6155 0.4371
Ni ×2 at 0.0000 0.9398 0.5000
O ×4 at 0.6081 0.4226 0.8725
O ×4 at 0.8056 0.2031 0.9329
O ×4 at 0.0989 0.1223 0.4044
O ×4 at 0.8368 0.4939 0.7554
O ×4 at 0.8610 0.4501 0.2863
O ×4 at 0.8733 0.7714 0.5503
Volume 236.1 Å³ per formula unit, formation energy -1017 kcal/mol